Pm bromides (computed, machine-learned potential, ±0.03 eV per atom of the compound)

compound  Br per Pm  formation energy per Pm (eV)  formation energy per Br (eV)
PmBr2     2.00       -6.07                         -3.03
PmBr3     3.00       -8.25                         -2.75